## Relaxed crystal structures (calculated, ±5 kJ/mol per atom)

Mn3N4
Space group Pnma (No. 62), 28 atoms in the conventional cell
Cell: a = 9.918 Å, b = 5.734 Å, c = 4.714 Å
Mn ×4 at 0.5000 0.0000 0.5000; neighbours 6 N at 1.95–2.01 Å, 2 Mn at 2.58 Å
Mn ×4 at 0.7633 0.2500 0.5078; neighbours 6 N at 1.97–2.06 Å, 1 Mn at 2.63 Å
Mn ×4 at 0.5898 0.2500 0.0849; neighbours 4 N at 1.78–1.79 Å, 3 Mn at 2.58–2.63 Å
N ×4 at 0.5893 0.2500 0.7080; neighbours 4 Mn at 1.78–1.97 Å
N ×4 at 0.9264 0.2500 0.2526; neighbours 4 Mn at 1.79–2.02 Å
N ×8 at 0.6668 0.0068 0.2579; neighbours 4 Mn at 1.79–2.06 Å
Volume 67.0 Å³ per formula unit, formation energy -30 kJ/mol

MoMnAs2
Space group Pmn2_1 (No. 31), 8 atoms in the conventional cell
Cell: a = 3.370 Å, b = 5.864 Å, c = 6.378 Å
Mn ×2 at 0.0000 0.7462 0.6914; neighbours 6 As at 2.48–2.69 Å, 4 Mo at 2.97–3.03 Å, 2 Mn at 3.37 Å
Mo ×2 at 0.0000 0.2448 0.8078; neighbours 6 As at 2.47–2.66 Å, 4 Mn at 2.97–3.03 Å, 2 Mo at 3.37 Å
As ×2 at 0.0000 0.5520 0.0727; neighbours 3 Mo at 2.47–2.55 Å, 3 Mn at 2.54–2.69 Å
As ×2 at 0.0000 0.0576 0.4282; neighbours 3 Mn at 2.48–2.54 Å, 3 Mo at 2.56–2.66 Å
Volume 63.0 Å³ per formula unit, formation energy -133 kJ/mol

ZnAl2Se2S2
Space group C2 (No. 5), 14 atoms in the conventional cell
Cell: a = 7.571 Å, b = 10.498 Å, c = 5.399 Å, β = 134.18 °
Al ×2 at 0.5000 0.0048 0.0000; neighbours 2 S at 2.26 Å, 2 Se at 2.38 Å
Al ×2 at 0.5000 0.2451 0.5000; neighbours 2 S at 2.26 Å, 2 Se at 2.37 Å
Zn ×2 at 0.0000 0.0040 0.0000; neighbours 2 S at 2.36 Å, 2 Se at 2.45 Å
Se ×4 at 0.7693 0.3672 0.5118; neighbours 2 Al at 2.37 Å, 1 Zn at 2.45 Å
S ×4 at 0.2607 0.1309 0.0057; neighbours 2 Al at 2.26 Å, 1 Zn at 2.36 Å
Volume 153.9 Å³ per formula unit, formation energy -778 kJ/mol


## Relaxed crystal structure (±3 kJ/mol per atom)

BaSrMgFe4O8
Space group P1 (No. 1), 15 atoms in the conventional cell
Cell: a = 5.391 Å, b = 5.575 Å, c = 8.312 Å, α = 98.59 °, β = 92.12 °, γ = 116.70 °
Ba ×1 at 0.0644 0.0790 0.9672; neighbours 8 O at 2.63–3.54 Å
Sr ×1 at 0.1478 0.1534 0.4715; neighbours 7 O at 2.38–3.32 Å
Mg ×1 at 0.9287 0.6029 0.5799; neighbours 4 O at 1.92–2.02 Å
Fe ×1 at 0.3565 0.7129 0.2388; neighbours 4 O at 1.82–1.98 Å
Fe ×1 at 0.3619 0.6546 0.7970; neighbours 4 O at 1.89–2.14 Å
Fe ×1 at 0.6121 0.2339 0.7713; neighbours 4 O at 1.89–2.10 Å
Fe ×1 at 0.6968 0.3466 0.2209; neighbours 4 O at 1.81–1.94 Å
O ×1 at 0.5801 0.5370 0.6620; neighbours 2 Fe at 1.91–2.10 Å, 1 Mg at 1.92 Å, 1 Sr at 2.60 Å, 1 Ba at 3.54 Å
O ×1 at 0.2473 0.9304 0.7006; neighbours 2 Fe at 1.92–2.14 Å, 1 Mg at 1.95 Å, 1 Sr at 2.59 Å, 1 Ba at 2.63 Å
O ×1 at 0.9796 0.3417 0.6911; neighbours 1 Mg at 1.95 Å, 2 Fe at 1.97–2.06 Å, 1 Sr at 2.38 Å, 1 Ba at 3.02 Å
O ×1 at 0.3743 0.3871 0.2557; neighbours 2 Fe at 1.88 Å, 1 Sr at 2.42 Å, 1 Ba at 2.72 Å
O ×1 at 0.0202 0.6533 0.3500; neighbours 2 Fe at 1.94–1.98 Å, 1 Mg at 2.02 Å, 1 Sr at 2.58 Å
O ×1 at 0.6644 0.0534 0.3229; neighbours 2 Fe at 1.88 Å, 2 Sr at 2.62–3.32 Å
O ×1 at 0.6759 0.2624 0.9999; neighbours 2 Fe at 1.81–1.89 Å, 2 Ba at 2.72–2.97 Å
O ×1 at 0.2900 0.6822 0.0180; neighbours 2 Fe at 1.82–1.89 Å, 2 Ba at 2.97–3.04 Å
Volume 219.1 Å³ per formula unit, formation energy −3022 kJ/mol